## Crystal structure (calculated, from a machine-learned potential, ±0.03 eV/atom)

SrV2P4O14
Space group P-1 (No. 2), 21 atoms in the conventional cell
Cell: a = 4.780 Å, b = 7.117 Å, c = 7.810 Å, α = 89.91 °, β = 87.74 °, γ = 73.11 °
Sr ×1 at 0.0000 0.0000 0.0000; neighbours 10 O at 2.48–3.36 Å
V ×1 at 0.5000 0.5000 0.0000; neighbours 6 O at 1.95–2.09 Å
V ×1 at 0.0000 0.0000 0.5000; neighbours 6 O at 1.94–2.08 Å
P ×2 at 0.9666 0.6177 0.7534; neighbours 4 O at 1.49–1.58 Å
P ×2 at 0.3811 0.2284 0.7026; neighbours 4 O at 1.49–1.60 Å
O ×2 at 0.0897 0.1980 0.3483; neighbours 1 P at 1.49 Å, 1 V at 1.97 Å, 1 Sr at 3.17 Å
O ×2 at 0.3076 0.4404 0.2087; neighbours 1 P at 1.50 Å, 1 V at 1.95 Å
O ×2 at 0.1156 0.6479 0.9178; neighbours 1 P at 1.54 Å, 1 V at 1.97 Å, 1 Sr at 2.48 Å
O ×2 at 0.1935 0.4446 0.6504; neighbours 2 P at 1.58–1.60 Å
O ×2 at 0.5103 0.7618 0.1160; neighbours 1 P at 1.54 Å, 1 V at 2.09 Å, 2 Sr at 2.72–3.36 Å
O ×2 at 0.8232 0.9013 0.2918; neighbours 1 P at 1.53 Å, 1 V at 2.08 Å, 1 Sr at 2.57 Å
O ×2 at 0.3831 0.8249 0.4352; neighbours 1 P at 1.49 Å, 1 V at 1.94 Å
Volume 254.0 Å³ per formula unit, formation energy -2.739 eV/atom

* * *

## Crystal structures (±3 kJ/mol per atom)

### SrZnVP2O8
Space group P-1 (No. 2), 26 atoms in the conventional cell
Cell: a = 5.455 Å, b = 6.814 Å, c = 9.329 Å, α = 107.30 °, β = 106.10 °, γ = 97.61 °
Sr ×2 at 0.8020 0.2521 0.0472; neighbours 8 O at 2.52–2.96 Å
V ×2 at 0.9241 0.7057 0.5617; neighbours 6 O at 2.09–2.18 Å
Zn ×2 at 0.6509 0.2582 0.6436; neighbours 4 O at 1.93–2.03 Å
P ×2 at 0.8382 0.8110 0.2305; neighbours 4 O at 1.52–1.57 Å
P ×2 at 0.4563 0.2787 0.2979; neighbours 4 O at 1.50–1.56 Å
O ×2 at 0.0979 0.3467 0.9004; neighbours 1 P at 1.52 Å, 2 Sr at 2.53–2.58 Å
O ×2 at 0.5477 0.7457 0.2148; neighbours 1 P at 1.54 Å, 1 Zn at 1.93 Å, 1 Sr at 2.66 Å
O ×2 at 0.1006 0.9655 0.7721; neighbours 1 P at 1.52 Å, 1 V at 2.09 Å, 1 Sr at 2.55 Å
O ×2 at 0.7442 0.5771 0.6999; neighbours 1 P at 1.56 Å, 1 Zn at 2.03 Å, 1 V at 2.13 Å, 1 Sr at 2.72 Å
O ×2 at 0.5801 0.8284 0.5804; neighbours 1 P at 1.56 Å, 1 Zn at 1.98 Å, 1 V at 2.18 Å
O ×2 at 0.6049 0.8712 0.8686; neighbours 1 P at 1.50 Å, 2 Sr at 2.52–2.67 Å
O ×2 at 0.0254 0.8087 0.3908; neighbours 1 P at 1.57 Å, 1 Zn at 1.97 Å, 1 V at 2.10 Å
O ×2 at 0.7393 0.4159 0.3633; neighbours 1 P at 1.54 Å, 2 V at 2.14 Å, 1 Sr at 2.96 Å
Volume 154.6 Å³ per formula unit, formation energy -3381 kJ/mol

### SrZnVP2O9
Space group Pbca (No. 61), 112 atoms in the conventional cell
Cell: a = 8.968 Å, b = 17.453 Å, c = 9.050 Å
Sr ×8 at 0.5625 0.4025 0.3514; neighbours 10 O at 2.53–3.25 Å
V ×8 at 0.2528 0.2880 0.4975; neighbours 6 O at 1.61–2.17 Å
Zn ×8 at 0.5755 0.0659 0.3028; neighbours 4 O at 1.93–1.96 Å
P ×8 at 0.7340 0.4908 0.0666; neighbours 4 O at 1.52–1.55 Å
P ×8 at 0.0024 0.2286 0.2559; neighbours 4 O at 1.52–1.57 Å
O ×8 at 0.9134 0.1773 0.3593; neighbours 1 P at 1.52 Å, 1 V at 2.03 Å, 1 Sr at 3.25 Å
O ×8 at 0.0993 0.2868 0.3376; neighbours 1 P at 1.53 Å, 1 V at 2.00 Å, 1 Sr at 2.67 Å
O ×8 at 0.6912 0.5124 0.9088; neighbours 1 P at 1.53 Å, 1 Zn at 1.96 Å, 1 Sr at 2.71 Å
O ×8 at 0.0998 0.1737 0.1576; neighbours 1 P at 1.57 Å, 1 Zn at 1.93 Å, 1 V at 2.10 Å
O ×8 at 0.2381 0.1995 0.5447; neighbours 1 V at 1.61 Å, 1 Sr at 2.56 Å
O ×8 at 0.8810 0.5342 0.1004; neighbours 1 P at 1.55 Å, 1 Zn at 1.95 Å, 2 Sr at 2.56–2.85 Å
O ×8 at 0.7339 0.9051 0.0822; neighbours 1 P at 1.53 Å, 1 V at 2.17 Å, 2 Sr at 2.73–3.05 Å
O ×8 at 0.4097 0.2213 0.8469; neighbours 1 P at 1.52 Å, 1 V at 1.97 Å, 1 Sr at 2.56 Å
O ×8 at 0.6128 0.9873 0.6768; neighbours 1 P at 1.52 Å, 1 Zn at 1.94 Å, 1 Sr at 2.53 Å
Volume 177.0 Å³ per formula unit, formation energy -3681 kJ/mol

### SrZnWP2O8
Space group P-1 (No. 2), 26 atoms in the conventional cell
Cell: a = 5.425 Å, b = 6.870 Å, c = 9.254 Å, α = 107.63 °, β = 100.07 °, γ = 101.80 °
Sr ×2 at 0.8005 0.2609 0.0361; neighbours 8 O at 2.45–2.82 Å
Zn ×2 at 0.6839 0.2636 0.6056; neighbours 4 O at 1.97–2.14 Å
P ×2 at 0.7909 0.8229 0.2337; neighbours 4 O at 1.52–1.55 Å
P ×2 at 0.4308 0.2770 0.2828; neighbours 4 O at 1.49–1.58 Å
W ×2 at 0.9574 0.6745 0.5546; neighbours 6 O at 2.11–2.23 Å, 1 W at 2.48 Å
O ×2 at 0.1652 0.3356 0.9084; neighbours 1 P at 1.52 Å, 2 Sr at 2.52–2.62 Å
O ×2 at 0.5024 0.7738 0.2362; neighbours 1 P at 1.54 Å, 1 Zn at 1.97 Å, 1 Sr at 2.67 Å
O ×2 at 0.1162 0.9475 0.7651; neighbours 1 P at 1.55 Å, 1 W at 2.14 Å, 1 Sr at 2.68 Å
O ×2 at 0.7740 0.5969 0.7351; neighbours 1 P at 1.56 Å, 1 Zn at 2.14 Å, 1 W at 2.23 Å, 1 Sr at 2.62 Å
O ×2 at 0.6235 0.7946 0.5781; neighbours 1 P at 1.56 Å, 1 Zn at 2.04 Å, 1 W at 2.16 Å
O ×2 at 0.5988 0.8872 0.8716; neighbours 1 P at 1.49 Å, 2 Sr at 2.45–2.59 Å
O ×2 at 0.9671 0.8172 0.3820; neighbours 1 P at 1.55 Å, 1 Zn at 2.07 Å, 1 W at 2.11 Å
O ×2 at 0.7192 0.4243 0.3368; neighbours 1 P at 1.58 Å, 2 W at 2.18 Å, 1 Sr at 2.82 Å
Volume 155.6 Å³ per formula unit, formation energy -2924 kJ/mol

### SrZnP2O7
Space group P2_1/c (No. 14), 44 atoms in the conventional cell
Cell: a = 5.301 Å, b = 8.167 Å, c = 13.720 Å, β = 112.48 °
Sr ×4 at 0.9915 0.1620 0.2793; neighbours 9 O at 2.50–3.28 Å
Zn ×4 at 0.2751 0.1504 0.6053; neighbours 5 O at 1.97–2.15 Å
P ×4 at 0.5818 0.4665 0.3353; neighbours 4 O at 1.50–1.60 Å
P ×4 at 0.6618 0.3007 0.9805; neighbours 4 O at 1.52–1.60 Å
O ×4 at 0.2742 0.9018 0.6009; neighbours 1 P at 1.53 Å, 1 Zn at 2.03 Å, 1 Sr at 2.59 Å
O ×4 at 0.3222 0.8872 0.0496; neighbours 2 P at 1.60 Å
O ×4 at 0.3180 0.3816 0.2661; neighbours 1 P at 1.52 Å, 1 Zn at 2.15 Å, 2 Sr at 2.55–2.75 Å
O ×4 at 0.1149 0.8161 0.4103; neighbours 1 P at 1.52 Å, 1 Zn at 2.01 Å, 2 Sr at 2.75–3.28 Å
O ×4 at 0.4814 0.1438 0.1522; neighbours 1 P at 1.51 Å, 1 Zn at 1.97 Å, 1 Sr at 2.60 Å
O ×4 at 0.1925 0.5579 0.7043; neighbours 1 P at 1.50 Å, 2 Sr at 2.50–2.53 Å
O ×4 at 0.6259 0.8337 0.5259; neighbours 1 P at 1.52 Å, 1 Zn at 2.06 Å, 1 Sr at 2.67 Å
Volume 137.2 Å³ per formula unit, formation energy -2948 kJ/mol

### TaP2O8
Space group P2_1/c (No. 14), 44 atoms in the conventional cell
Cell: a = 5.176 Å, b = 17.742 Å, c = 7.972 Å, β = 129.99 °
Ta ×4 at 0.2167 0.6258 0.9770; neighbours 6 O at 1.93–1.97 Å
P ×4 at 0.9930 0.5448 0.2635; neighbours 4 O at 1.52 Å
P ×4 at 0.4261 0.8001 0.1763; neighbours 4 O at 1.52 Å
O ×4 at 0.0715 0.5818 0.1261; neighbours 1 P at 1.54 Å, 1 Ta at 1.93 Å
O ×4 at 0.3567 0.4280 0.8269; neighbours 1 P at 1.53 Å, 1 Ta at 1.95 Å
O ×4 at 0.0275 0.5403 0.7745; neighbours 1 P at 1.53 Å, 1 Ta at 1.96 Å
O ×4 at 0.2657 0.5580 0.5088; neighbours 1 P at 1.52 Å
O ×4 at 0.4032 0.7137 0.1733; neighbours 1 P at 1.54 Å, 1 Ta at 1.97 Å
O ×4 at 0.7848 0.6780 0.7748; neighbours 1 P at 1.53 Å, 1 Ta at 1.95 Å
O ×4 at 0.6326 0.3299 0.1702; neighbours 1 P at 1.53 Å, 1 Ta at 1.94 Å
O ×4 at 0.1601 0.8263 0.9407; neighbours 1 P at 1.52 Å
Volume 140.2 Å³ per formula unit, formation energy -2573 kJ/mol

### TaPO5
Space group Fdd2 (No. 43), 112 atoms in the conventional cell
Cell: a = 12.121 Å, b = 16.499 Å, c = 7.076 Å
Ta ×16 at 0.6309 0.6281 0.3835; neighbours 6 O at 1.85–2.02 Å
P ×16 at 0.4993 0.7855 0.2551; neighbours 4 O at 1.53 Å
O ×16 at 0.5202 0.6615 0.5805; neighbours 1 P at 1.53 Å, 1 Ta at 2.01 Å
O ×16 at 0.4964 0.9197 0.7547; neighbours 2 Ta at 1.85–1.96 Å
O ×16 at 0.3506 0.9787 0.0199; neighbours 1 P at 1.54 Å, 1 Ta at 2.02 Å
O ×16 at 0.4837 0.6600 0.9276; neighbours 1 P at 1.53 Å, 1 Ta at 2.02 Å
O ×16 at 0.3975 0.7686 0.7410; neighbours 1 P at 1.54 Å, 1 Ta at 2.01 Å
Volume 88.4 Å³ per formula unit, formation energy -1861 kJ/mol

### TaP2O7
Space group P2_1/c (No. 14), 40 atoms in the conventional cell
Cell: a = 8.254 Å, b = 8.305 Å, c = 8.264 Å, β = 92.11 °
Ta ×2 at 0.5000 0.5000 0.5000; neighbours 6 O at 1.95–2.07 Å
Ta ×2 at 0.0000 0.0000 0.5000; neighbours 6 O at 1.97–2.07 Å
P ×4 at 0.1078 0.8856 0.8980; neighbours 4 O at 1.50–1.57 Å
P ×4 at 0.6106 0.6066 0.1144; neighbours 4 O at 1.49–1.56 Å
O ×2 at 0.0000 0.0000 0.0000; neighbours 2 P at 1.57 Å
O ×2 at 0.5000 0.5000 0.0000; neighbours 2 P at 1.56 Å
O ×4 at 0.1021 0.9398 0.7245; neighbours 1 P at 1.50 Å, 1 Ta at 2.07 Å
O ×4 at 0.5578 0.5635 0.2828; neighbours 1 P at 1.52 Å, 1 Ta at 1.95 Å
O ×4 at 0.2764 0.8882 0.9731; neighbours 1 P at 1.50 Å, 1 Ta at 2.07 Å
O ×4 at 0.7827 0.5593 0.0921; neighbours 1 P at 1.49 Å, 1 Ta at 2.03 Å
O ×4 at 0.0305 0.7204 0.9178; neighbours 1 P at 1.53 Å, 1 Ta at 1.97 Å
O ×4 at 0.5819 0.7809 0.0802; neighbours 1 P at 1.49 Å, 1 Ta at 2.04 Å
Volume 141.5 Å³ per formula unit, formation energy -2462 kJ/mol

### TiTaP3O12
Space group R3c (No. 161), 102 atoms in the conventional cell
Cell: a = 8.578 Å, c = 21.891 Å
Ta ×6 at 0.6667 0.3333 0.9734; neighbours 6 O at 1.93–1.97 Å
Ti ×6 at 0.0000 0.0000 0.8583; neighbours 6 O at 1.90–1.94 Å
P ×18 at 0.3255 0.9447 0.9172; neighbours 4 O at 1.51–1.54 Å
O ×18 at 0.0276 0.8313 0.6937; neighbours 1 P at 1.53 Å, 1 Ta at 1.97 Å
O ×18 at 0.1629 0.9663 0.9078; neighbours 1 P at 1.51 Å, 1 Ti at 1.90 Å
O ×18 at 0.4937 0.1327 0.9249; neighbours 1 P at 1.54 Å, 1 Ta at 1.93 Å
O ×18 at 0.8352 0.0333 0.8063; neighbours 1 P at 1.51 Å, 1 Ti at 1.94 Å
Volume 232.5 Å³ per formula unit, formation energy -4598 kJ/mol